Isostructural V2QRu, Q = Mn, Tc and Re, Fm-3m (No. 225) (computed, ±5 kJ/mol per atom)

compound  a (Å)  formation energy (kJ/mol)
V2MnRu    5.892  -102
V2TcRu    6.000  -143
V2ReRu    6.015  -121

* * *

MgWRu2 polymorphs (±3 kJ/mol)

a) Fm-3m, 57.6 Å³ per formula unit, relative energy 0.0 kJ/mol
   Mg: 8 Ru at 2.65 Å, 6 W at 3.07 Å
   Ru: 4 Mg at 2.65 Å, 4 W at 2.65 Å, 6 Ru at 3.07 Å
   W: 8 Ru at 2.65 Å, 6 Mg at 3.07 Å
b) Imm2, 58.5 Å³ per formula unit, relative energy 101.6 kJ/mol
   Mg: 8 Ru at 2.64–3.09 Å, 4 W at 2.80–3.00 Å, 2 Mg at 3.09 Å
   Ru: 4 W at 2.58–3.19 Å, 4 Mg at 2.64 Å, 6 Ru at 2.74–3.09 Å
   Ru: 4 W at 2.64 Å, 4 Mg at 2.69–3.09 Å, 6 Ru at 2.74–3.09 Å
   W: 8 Ru at 2.58–3.19 Å, 4 Mg at 2.80–3.00 Å, 2 W at 3.09 Å

* * *

Relaxed crystal structures (±5 kJ/mol per atom)

### YRuB4
Space group Pbam (No. 55), 24 atoms in the conventional cell
Cell: a = 5.933 Å, b = 11.480 Å, c = 3.536 Å
Y ×4 at 0.1289 0.3501 0.5000; neighbours 14 B at 2.63–2.76 Å, 4 Ru at 2.96–3.10 Å, 5 Y at 3.54–3.77 Å
B ×4 at 0.2887 0.1852 0.0000; neighbours 3 B at 1.80–1.86 Å, 2 Ru at 2.25 Å, 4 Y at 2.71–2.76 Å
B ×4 at 0.3634 0.0303 0.0000; neighbours 3 B at 1.73–1.83 Å, 2 Ru at 2.32 Å, 4 Y at 2.72–2.74 Å
B ×4 at 0.3879 0.4533 0.0000; neighbours 3 B at 1.71–1.74 Å, 4 Ru at 2.37 Å, 2 Y at 2.63 Å
B ×4 at 0.4759 0.3084 0.0000; neighbours 3 B at 1.74–1.86 Å, 2 Ru at 2.32 Å, 4 Y at 2.70–2.76 Å
Ru ×4 at 0.1397 0.0924 0.5000; neighbours 10 B at 2.25–2.39 Å, 3 Ru at 2.69–3.54 Å, 4 Y at 2.96–3.10 Å
Volume 60.2 Å³ per formula unit, formation energy -388 kJ/mol

### Mg6CdSi
Space group Amm2 (No. 38), 16 atoms in the conventional cell
Cell: a = 5.085 Å, b = 6.114 Å, c = 10.691 Å
Mg ×4 at 0.5000 0.7476 0.0926; neighbours 1 Si at 3.00 Å, 2 Cd at 3.02 Å, 8 Mg at 3.03–3.23 Å
Mg ×2 at 0.5000 0.0000 0.3386; neighbours 10 Mg at 3.05–3.15 Å, 2 Si at 3.06 Å
Mg ×4 at 0.0000 0.2588 0.4059; neighbours 8 Mg at 2.95–3.23 Å, 2 Si at 2.99 Å, 2 Cd at 3.04–3.12 Å
Mg ×2 at 0.0000 0.0000 0.1640; neighbours 10 Mg at 3.03–3.15 Å, 2 Cd at 3.06 Å
Cd ×2 at 0.0000 0.5000 0.1482; neighbours 10 Mg at 3.02–3.12 Å
Si ×2 at 0.5000 0.5000 0.3523; neighbours 8 Mg at 2.99–3.06 Å
Volume 166.2 Å³ per formula unit, formation energy 31 kJ/mol

### Pm3Au
Space group P6_3/m (No. 176), 8 atoms in the conventional cell
Cell: a = 7.017 Å, c = 5.222 Å
Pm ×6 at 0.2580 0.3524 0.2500; neighbours 4 Au at 2.94–4.08 Å, 10 Pm at 3.43–3.95 Å
Au ×2 at 0.3333 0.6667 0.7500; neighbours 12 Pm at 2.94–4.08 Å
Volume 111.3 Å³ per formula unit, formation energy -142 kJ/mol

### BaSrCu3NdO7
Space group Pmm2 (No. 25), 13 atoms in the conventional cell
Cell: a = 3.783 Å, b = 3.876 Å, c = 11.555 Å
Ba ×1 at 0.0000 0.0000 0.1793; neighbours 10 O at 2.72–2.98 Å
Sr ×1 at 0.0000 0.0000 0.8174; neighbours 10 O at 2.72–2.89 Å
Nd ×1 at 0.0000 0.0000 0.5031; neighbours 8 O at 2.41–2.45 Å
Cu ×1 at 0.5000 0.5000 0.3509; neighbours 5 O at 1.91–2.26 Å
Cu ×1 at 0.5000 0.5000 0.6547; neighbours 5 O at 1.91–2.11 Å
Cu ×1 at 0.5000 0.5000 0.9960; neighbours 4 O at 1.83–1.94 Å
O ×1 at 0.5000 0.5000 0.1557; neighbours 2 Cu at 1.85–2.26 Å, 4 Ba at 2.72 Å
O ×1 at 0.5000 0.5000 0.8377; neighbours 2 Cu at 1.83–2.11 Å, 4 Sr at 2.72 Å
O ×1 at 0.0000 0.5000 0.3750; neighbours 2 Cu at 1.91 Å, 2 Nd at 2.44 Å, 2 Ba at 2.98 Å
O ×1 at 0.5000 0.0000 0.3735; neighbours 2 Cu at 1.96 Å, 2 Nd at 2.41 Å, 2 Ba at 2.93 Å
O ×1 at 0.0000 0.5000 0.6323; neighbours 2 Cu at 1.91 Å, 2 Nd at 2.45 Å, 2 Sr at 2.89 Å
O ×1 at 0.5000 0.0000 0.6347; neighbours 2 Cu at 1.95 Å, 2 Nd at 2.43 Å, 2 Sr at 2.83 Å
O ×1 at 0.5000 0.0000 0.9896; neighbours 2 Cu at 1.94 Å, 2 Sr at 2.75 Å, 2 Ba at 2.90 Å
Volume 169.4 Å³ per formula unit, formation energy -2612 kJ/mol

* * *

Relaxed crystal structures (±6 kJ/mol per atom)

### Y2Ru3Ga9
Space group Cmcm (No. 63), 56 atoms in the conventional cell
Cell: a = 12.744 Å, b = 7.496 Å, c = 9.626 Å
Y ×8 at 0.6614 0.8359 0.7500
Ga ×4 at 0.5000 0.1311 0.7500
Ga ×16 at 0.3358 0.1735 0.5768
Ga ×8 at 0.5000 0.3381 0.0597
Ga ×8 at 0.3930 0.4470 0.7500
Ru ×8 at 0.6763 0.5000 0.5000
Ru ×4 at 0.0000 0.5000 0.5000
Volume 229.9 Å³ per formula unit, formation energy -829 kJ/mol

### Ho2Ni15B6
Space group P2_1/c (No. 14), 138 atoms in the conventional cell
Cell: a = 14.197 Å, b = 10.639 Å, c = 9.557 Å, β = 94.38 °
Ho ×4 at 0.1874 0.3879 0.8407
Ho ×4 at 0.8623 0.3497 0.5641
Ho ×4 at 0.4744 0.3746 0.2912
Ni ×4 at 0.6574 0.5749 0.9340
Ni ×4 at 0.8379 0.6155 0.6302
Ni ×4 at 0.9708 0.7214 0.7972
Ni ×4 at 0.6523 0.3170 0.4335
Ni ×4 at 0.0677 0.4343 0.5753
Ni ×4 at 0.4907 0.2343 0.5363
Ni ×4 at 0.6854 0.0233 0.1624
Ni ×4 at 0.5295 0.1228 0.2918
Ni ×4 at 0.9853 0.4651 0.7930
Ni ×4 at 0.2117 0.7891 0.6745
Ni ×4 at 0.0366 0.2439 0.4489
Ni ×4 at 0.1872 0.2590 0.0980
Ni ×4 at 0.2469 0.6209 0.9424
Ni ×4 at 0.6790 0.7927 0.0608
Ni ×4 at 0.8868 0.1180 0.7699
Ni ×4 at 0.5741 0.9577 0.9446
Ni ×4 at 0.1905 0.0107 0.6463
Ni ×4 at 0.6440 0.2498 0.6801
Ni ×4 at 0.0722 0.9132 0.4833
Ni ×4 at 0.3671 0.5155 0.8023
Ni ×4 at 0.2509 0.0290 0.0836
Ni ×2 at 0.5000 0.5000 0.0000
Ni ×4 at 0.3504 0.2992 0.6984
B ×4 at 0.5965 0.8536 0.6070
B ×4 at 0.3902 0.6266 0.9913
B ×4 at 0.9238 0.3017 0.8322
B ×4 at 0.3246 0.6116 0.1429
B ×4 at 0.2557 0.6161 0.7191
B ×4 at 0.5627 0.3957 0.5775
B ×4 at 0.0193 0.0768 0.8718
B ×4 at 0.7265 0.6469 0.7564
B ×4 at 0.9260 0.5931 0.9322
Volume 239.9 Å³ per formula unit, formation energy -869 kJ/mol

### Mg23Th6
Space group Fm-3m (No. 225), 116 atoms in the conventional cell
Cell: a = 14.219 Å
Th ×24 at 0.0000 0.1875 0.0000
Mg ×32 at 0.1194 0.6194 0.1194
Mg ×32 at 0.8300 0.6700 0.3300
Mg ×24 at 0.0000 0.2500 0.7500
Mg ×4 at 0.0000 0.5000 0.0000
Volume 718.7 Å³ per formula unit, formation energy -72 kJ/mol